Relaxed crystal structures (calculated, from a machine-learned potential, ±1.2 kcal/mol per atom)

### Tl2CO3
Space group C2/m (No. 12), 24 atoms in the conventional cell
Cell: a = 12.333 Å, b = 5.341 Å, c = 7.438 Å, β = 121.94 °
Tl ×4 at 0.9124 0.0000 0.1922
Tl ×4 at 0.8663 0.5000 0.7347
C ×4 at 0.3357 0.0000 0.3018
O ×4 at 0.8315 0.5000 0.1264
O ×8 at 0.3385 0.7908 0.3925
Volume 104.0 Å³ per formula unit, formation energy -164 kcal/mol

### Ti3Ge
Space group I-4 (No. 82), 32 atoms in the conventional cell
Cell: a = 10.217 Å, c = 5.137 Å
Ti ×8 at 0.0828 0.6084 0.4667
Ti ×8 at 0.8566 0.0284 0.7309
Ti ×8 at 0.1837 0.7170 0.0058
Ge ×8 at 0.7916 0.0376 0.2253
Volume 67.0 Å³ per formula unit, formation energy -44 kcal/mol
Same arrangement of atoms: Ta3Ge, Fe3B, Fe3P, Mn3P

### LiCu2Zn
Space group Fm-3m (No. 225), 16 atoms in the conventional cell
Cell: a = 5.851 Å
Li ×4 at 0.0000 0.0000 0.0000
Zn ×4 at 0.5000 0.0000 0.0000
Cu ×8 at 0.7500 0.2500 0.7500
Volume 50.1 Å³ per formula unit, formation energy -8 kcal/mol
Same arrangement of atoms: DyAg2Cd, Nb2TcRe, RbNa2Sb, Sc2OsAl

### K2ScSi4O10F
Space group I4/m (No. 87), 72 atoms in the conventional cell
Cell: a = 11.174 Å, c = 8.116 Å
K ×8 at 0.1825 0.8155 0.5000
Sc ×4 at 0.5000 0.5000 0.7456
Si ×16 at 0.8137 0.5112 0.6917
O ×8 at 0.9449 0.3168 0.0000
O ×16 at 0.6844 0.4977 0.2340
O ×16 at 0.1149 0.3866 0.2029
F ×2 at 0.0000 0.0000 0.0000
F ×2 at 0.0000 0.0000 0.5000
Volume 253.3 Å³ per formula unit, formation energy -1352 kcal/mol
Same arrangement of atoms: Rb2ScSi4O10F

### Ba2MgNd2Fe4O10
Space group Amm2 (No. 38), 38 atoms in the conventional cell
Cell: a = 7.526 Å, b = 3.939 Å, c = 18.545 Å
Ba ×2 at 0.5000 0.5000 0.8095
Ba ×2 at 0.5000 0.5000 0.0563
Nd ×2 at 0.0000 0.5000 0.2345
Nd ×2 at 0.0000 0.5000 0.0385
Mg ×2 at 0.0000 0.5000 0.8573
Fe ×4 at 0.7563 0.0000 0.1523
Fe ×4 at 0.7411 0.0000 0.9361
O ×4 at 0.1972 0.5000 0.9280
O ×4 at 0.8267 0.0000 0.2643
O ×4 at 0.1939 0.5000 0.1420
O ×2 at 0.5000 0.0000 0.1550
O ×4 at 0.1993 0.0000 0.0395
O ×2 at 0.5000 0.0000 0.8989
Volume 274.9 Å³ per formula unit, formation energy -1051 kcal/mol

### BaZnMoF7
Space group P2_1/c (No. 14), 40 atoms in the conventional cell
Cell: a = 5.628 Å, b = 9.992 Å, c = 9.704 Å, β = 92.72 °
Ba ×4 at 0.7383 0.3229 0.5042
Zn ×4 at 0.3121 0.3952 0.1909
Mo ×4 at 0.8058 0.6111 0.1837
F ×4 at 0.8725 0.4497 0.8807
F ×4 at 0.6346 0.0608 0.6216
F ×4 at 0.5097 0.7112 0.2465
F ×4 at 0.1022 0.4617 0.6281
F ×4 at 0.7399 0.8004 0.4931
F ×4 at 0.9766 0.7836 0.2475
F ×4 at 0.5993 0.9597 0.1283
Volume 136.3 Å³ per formula unit, formation energy -702 kcal/mol

Relaxed crystal structure (±3 kJ/mol per atom)

Zr2TiSnO8
Space group P2 (No. 3), 12 atoms in the conventional cell
Cell: a = 4.796 Å, b = 5.658 Å, c = 5.129 Å, β = 90.71 °
Zr ×1; neighbours 6 O at 2.05–2.15 Å
Zr ×1; neighbours 6 O at 2.01–2.27 Å
Ti ×1; neighbours 6 O at 1.87–2.08 Å
Sn ×1; neighbours 6 O at 2.02–2.09 Å
O ×2; neighbours 2 Zr at 2.05 Å, 1 Sn at 2.09 Å
O ×2; neighbours 2 Zr at 2.01–2.05 Å, 1 Ti at 2.08 Å
O ×2; neighbours 1 Ti at 1.87 Å, 1 Sn at 2.09 Å, 1 Zr at 2.27 Å
O ×2; neighbours 1 Ti at 2.00 Å, 1 Sn at 2.02 Å, 1 Zr at 2.15 Å
Volume 139.2 Å³ per formula unit, formation energy -3664 kJ/mol